Crystal structures (computed, ±0.07 eV/atom)

Ni2ZrTiH2
Space group Amm2 (No. 38), 12 atoms in the conventional cell
Cell: a = 4.008 Å, b = 3.303 Å, c = 9.779 Å
Zr ×2 at 0.0000 0.5000 0.3347; neighbours 4 H at 2.11–2.32 Å
Ti ×2 at 0.5000 0.0000 0.1177; neighbours 3 H at 2.06–2.12 Å, 6 Ni at 2.60–2.64 Å
Ni ×2 at 0.5000 0.0000 0.4119; neighbours 2 H at 1.65 Å, 2 Ti at 2.60 Å
Ni ×2 at 0.0000 0.5000 0.0667; neighbours 2 H at 1.92 Å, 4 Ti at 2.64 Å
H ×2 at 0.5000 0.5000 0.4013; neighbours 2 Ni at 1.65 Å, 2 Zr at 2.11 Å, 1 Ti at 2.12 Å
H ×2 at 0.0000 0.0000 0.1676; neighbours 2 Ni at 1.92 Å, 2 Ti at 2.06 Å, 2 Zr at 2.32 Å
Volume 64.7 Å³ per formula unit, formation energy -0.340 eV/atom

Ni2ZrTiH6
Space group Amm2 (No. 38), 20 atoms in the conventional cell
Cell: a = 4.235 Å, b = 3.392 Å, c = 10.211 Å
Zr ×2 at 0.0000 0.0000 0.8577; neighbours 9 H at 2.07–2.28 Å
Ti ×2 at 0.5000 0.5000 0.6424; neighbours 9 H at 1.98–2.24 Å
Ni ×2 at 0.5000 0.5000 0.9332; neighbours 4 H at 1.65–1.70 Å
Ni ×2 at 0.0000 0.0000 0.5725; neighbours 4 H at 1.62–1.70 Å
H ×4 at 0.7468 0.5000 0.8076; neighbours 1 Ni at 1.65 Å, 1 Ti at 1.98 Å, 2 Zr at 2.07 Å
H ×4 at 0.7289 0.0000 0.6841; neighbours 1 Ni at 1.62 Å, 2 Ti at 2.00 Å, 1 Zr at 2.11 Å
H ×2 at 0.5000 0.0000 0.9396; neighbours 2 Ni at 1.70 Å, 1 Ti at 2.07 Å, 2 Zr at 2.28 Å
H ×2 at 0.0000 0.5000 0.5714; neighbours 2 Ni at 1.70 Å, 1 Zr at 2.18 Å, 2 Ti at 2.24 Å
Volume 73.3 Å³ per formula unit, formation energy -0.373 eV/atom

NiZrH3
Space group Cmcm (No. 63), 20 atoms in the conventional cell
Cell: a = 3.482 Å, b = 10.436 Å, c = 4.292 Å
Zr ×4 at 0.0000 0.3599 0.2500; neighbours 9 H at 2.09–2.27 Å
Ni ×4 at 0.0000 0.0695 0.2500; neighbours 4 H at 1.65–1.74 Å
H ×8 at 0.0000 0.1874 0.5057; neighbours 1 Ni at 1.65 Å, 3 Zr at 2.09–2.11 Å
H ×4 at 0.5000 0.0681 0.2500; neighbours 2 Ni at 1.74 Å, 3 Zr at 2.17–2.27 Å
Volume 39.0 Å³ per formula unit, formation energy -0.455 eV/atom

Ni2Zr4H9
Space group P-1 (No. 2), 30 atoms in the conventional cell
Cell: a = 5.554 Å, b = 5.568 Å, c = 8.766 Å, α = 81.66 °, β = 82.14 °, γ = 75.03 °
Zr ×2 at 0.7496 0.6027 0.9216; neighbours 8 H at 2.03–2.16 Å
Zr ×2 at 0.7498 0.9218 0.5779; neighbours 7 H at 2.04–2.14 Å
Zr ×2 at 0.1782 0.9830 0.8340; neighbours 8 H at 2.01–2.13 Å
Zr ×2 at 0.3354 0.5042 0.6617; neighbours 8 H at 2.04–2.19 Å
Ni ×2 at 0.3482 0.8499 0.1519; neighbours 3 H at 1.62 Å
Ni ×2 at 0.1266 0.6223 0.3762; neighbours 2 H at 1.60–1.63 Å
H ×2 at 0.6502 0.7500 0.1420; neighbours 1 Ni at 1.62 Å, 3 Zr at 2.01–2.16 Å
H ×2 at 0.5005 0.7519 0.4996; neighbours 4 Zr at 2.07–2.12 Å
H ×2 at 0.8346 0.7701 0.3619; neighbours 1 Ni at 1.63 Å, 3 Zr at 2.04–2.13 Å
H ×2 at 0.8737 0.3849 0.1228; neighbours 4 Zr at 2.08–2.16 Å
H ×2 at 0.5074 0.7598 0.7498; neighbours 4 Zr at 2.04–2.18 Å
H ×2 at 0.6203 0.2903 0.0032; neighbours 1 Ni at 1.63 Å, 3 Zr at 2.03–2.13 Å
H ×2 at 0.1538 0.0699 0.0568; neighbours 1 Ni at 1.62 Å, 3 Zr at 2.03–2.07 Å
H ×2 at 0.1223 0.8726 0.6227; neighbours 4 Zr at 2.09–2.12 Å
H ×2 at 0.0748 0.3998 0.2985; neighbours 1 Ni at 1.60 Å, 3 Zr at 2.04–2.19 Å
Volume 128.8 Å³ per formula unit, formation energy -0.485 eV/atom

NpH3
Space group I4/mmm (No. 139), 8 atoms in the conventional cell
Cell: a = 3.495 Å, c = 5.949 Å
Np ×2 at 0.0000 0.0000 0.0000; neighbours 14 H at 2.29–2.97 Å
H ×4 at 0.5000 0.0000 0.7500; neighbours 4 Np at 2.29 Å
H ×2 at 0.0000 0.0000 0.5000; neighbours 6 Np at 2.47–2.97 Å
Volume 36.3 Å³ per formula unit, formation energy -0.425 eV/atom

NpH2
Space group Fm-3m (No. 225), 12 atoms in the conventional cell
Cell: a = 5.271 Å
Np ×4 at 0.5000 0.5000 0.0000; neighbours 8 H at 2.28 Å
H ×8 at 0.7500 0.2500 0.2500; neighbours 4 Np at 2.28 Å
Volume 36.6 Å³ per formula unit, formation energy -0.415 eV/atom
Same arrangement of atoms: NdO2, Cs2Se, UN2, YH2

Np2H12SO14
Space group P2_1/c (No. 14), 116 atoms in the conventional cell
Cell: a = 7.901 Å, b = 18.833 Å, c = 8.201 Å, β = 97.15 °
Np ×4 at 0.6676 0.6421 0.7085; neighbours 7 O at 1.82–2.56 Å
Np ×4 at 0.2255 0.3621 0.7867; neighbours 7 O at 1.85–2.49 Å
H ×4 at 0.1127 0.7116 0.1912; neighbours 1 O at 0.98 Å
H ×4 at 0.9672 0.1022 0.8545; neighbours 1 O at 0.98 Å
H ×4 at 0.4570 0.4997 0.7887; neighbours 1 O at 0.98 Å
H ×4 at 0.0717 0.7607 0.8601; neighbours 1 O at 0.97 Å
H ×4 at 0.9127 0.4428 0.8561; neighbours 1 O at 0.97 Å
H ×4 at 0.7448 0.4087 0.4855; neighbours 1 O at 0.98 Å
H ×4 at 0.9597 0.1121 0.6670; neighbours 1 O at 0.97 Å
H ×4 at 0.5772 0.1580 0.1205; neighbours 1 O at 0.98 Å
H ×4 at 0.0720 0.5418 0.3281; neighbours 1 O at 0.98 Å
H ×4 at 0.3461 0.7049 0.5095; neighbours 1 O at 0.98 Å
H ×4 at 0.7771 0.0206 0.9002; neighbours 1 O at 0.97 Å
H ×4 at 0.3003 0.9798 0.3803; neighbours 1 O at 0.98 Å
S ×4 at 0.3379 0.6516 0.0131; neighbours 4 O at 1.47–1.48 Å
O ×4 at 0.0465 0.7988 0.7816; neighbours 2 H at 0.97 Å, 1 Np at 2.46 Å
O ×4 at 0.8334 0.0563 0.9729; neighbours 2 H at 0.97 Å
O ×4 at 0.6572 0.9848 0.6921; neighbours 2 H at 0.98 Å, 1 Np at 2.49 Å
O ×4 at 0.2441 0.3689 0.5644; neighbours 2 Np at 1.85–2.43 Å
O ×4 at 0.6989 0.7605 0.2054; neighbours 2 Np at 1.85–2.38 Å
O ×4 at 0.0215 0.1275 0.7706; neighbours 2 H at 0.97 Å, 1 Np at 2.46 Å
O ×4 at 0.3696 0.4531 0.2869; neighbours 1 Np at 1.82 Å
O ×4 at 0.2238 0.9105 0.4948; neighbours 1 S at 1.47 Å
O ×4 at 0.9953 0.4518 0.7797; neighbours 2 H at 0.97 Å, 1 Np at 2.48 Å
O ×4 at 0.5934 0.3398 0.5046; neighbours 2 H at 0.98 Å, 1 Np at 2.56 Å
O ×4 at 0.4616 0.6429 0.1633; neighbours 1 S at 1.48 Å, 1 Np at 2.46 Å
O ×4 at 0.7643 0.2162 0.4694; neighbours 1 S at 1.48 Å
O ×4 at 0.7961 0.6419 0.9918; neighbours 2 Np at 1.85–2.42 Å
O ×4 at 0.5718 0.3414 0.1317; neighbours 1 S at 1.47 Å, 1 Np at 2.45 Å
Volume 302.7 Å³ per formula unit, formation energy -1.716 eV/atom

H2O
Space group R-3 (No. 148), 108 atoms in the conventional cell
Cell: a = 12.781 Å, c = 6.175 Å
H ×18 at 0.2380 0.3060 0.5628; neighbours 1 O at 0.98 Å
H ×18 at 0.4403 0.8827 0.1523; neighbours 1 O at 0.98 Å
H ×18 at 0.1520 0.2009 0.9928; neighbours 1 O at 0.98 Å
H ×18 at 0.2227 0.2178 0.2029; neighbours 1 O at 0.98 Å
O ×18 at 0.4352 0.2918 0.8147; neighbours 2 H at 0.98 Å
O ×18 at 0.3578 0.8876 0.6161; neighbours 2 H at 0.98 Å
Volume 24.3 Å³ per formula unit, formation energy -1.114 eV/atom